# Relaxed crystal structures (calculated, ±1.5 kcal/mol per atom)

### UNiAs2
Space group P4/nmm (No. 129), 8 atoms in the conventional cell, origin choice 2
Cell: a = 3.911 Å, c = 9.251 Å
U ×2 at 0.7500 0.7500 0.7556
Ni ×2 at 0.7500 0.2500 0.5000
As ×2 at 0.7500 0.2500 0.0000
As ×2 at 0.2500 0.2500 0.6538
Volume 70.7 Å³ per formula unit, formation energy -78 kcal/mol
Same arrangement of atoms: HoCuSb2, UCoAs2, UPdSb2, SmCuSb2

### Fe7SiO10
Space group P1 (No. 1), 18 atoms in the conventional cell
Cell: a = 2.960 Å, b = 5.910 Å, c = 10.887 Å, α = 82.11 °, β = 82.35 °, γ = 89.40 °
Fe ×1 at 0.0868 0.2950 0.8209
Fe ×1 at 0.9116 0.7067 0.1822
Fe ×1 at 0.3041 0.9096 0.3925
Fe ×1 at 0.6940 0.0879 0.6093
Fe ×1 at 0.3155 0.3975 0.3913
Fe ×1 at 0.6955 0.6019 0.6065
Fe ×1 at 0.4474 0.2258 0.1069
Si ×1 at 0.5514 0.7774 0.8862
O ×1 at 0.0120 0.7582 0.9674
O ×1 at 0.9975 0.2451 0.0037
O ×1 at 0.2300 0.8494 0.5818
O ×1 at 0.7969 0.1471 0.4100
O ×1 at 0.1589 0.3430 0.6224
O ×1 at 0.8152 0.6540 0.3987
O ×1 at 0.4139 0.9390 0.2070
O ×1 at 0.5903 0.0288 0.8060
O ×1 at 0.3905 0.4689 0.1996
O ×1 at 0.5884 0.5648 0.8074
Volume 186.9 Å³ per formula unit, formation energy -731 kcal/mol

### CsAlSi2O6
Space group I4_1/acd (No. 142), 160 atoms in the conventional cell, origin choice 2
Cell: a = 13.649 Å, c = 13.839 Å
Cs ×16 at 0.3774 0.1274 0.8750
Al ×16 at 0.8401 0.5901 0.8750
Si ×32 at 0.9115 0.6302 0.6651
O ×32 at 0.0298 0.6209 0.6510
O ×32 at 0.6425 0.9648 0.8748
O ×32 at 0.6072 0.3495 0.2773
Volume 161.1 Å³ per formula unit, formation energy -740 kcal/mol

### Cs2AgBr3
Space group Pnma (No. 62), 24 atoms in the conventional cell
Cell: a = 13.622 Å, b = 4.664 Å, c = 14.199 Å
Cs ×4 at 0.9884 0.2500 0.1745
Cs ×4 at 0.1738 0.7500 0.4815
Ag ×4 at 0.2555 0.7500 0.1966
Br ×4 at 0.1356 0.7500 0.0480
Br ×4 at 0.2242 0.2500 0.2905
Br ×4 at 0.4431 0.7500 0.1392
Volume 225.5 Å³ per formula unit, formation energy -216 kcal/mol

### AgSb2F12
Space group P-1 (No. 2), 15 atoms in the conventional cell
Cell: a = 5.109 Å, b = 5.409 Å, c = 8.624 Å, α = 76.24 °, β = 89.17 °, γ = 66.57 °
Ag ×1 at 0.5000 0.5000 0.5000
Sb ×2 at 0.7348 0.0189 0.2304
F ×2 at 0.2136 0.7674 0.6292
F ×2 at 0.6525 0.7642 0.7736
F ×2 at 0.6830 0.7744 0.1295
F ×2 at 0.1278 0.7976 0.2837
F ×2 at 0.6949 0.7792 0.4319
F ×2 at 0.8006 0.2459 0.0532
Volume 211.5 Å³ per formula unit, formation energy -743 kcal/mol

### BaHP3NO9
Space group P2_1/c (No. 14), 60 atoms in the conventional cell
Cell: a = 7.445 Å, b = 12.484 Å, c = 11.916 Å, β = 103.40 °
Ba ×4 at 0.8252 0.4279 0.6174
P ×4 at 0.8406 0.8664 0.5687
P ×4 at 0.9105 0.6695 0.8441
P ×4 at 0.7116 0.8287 0.9375
H ×4 at 0.3009 0.6503 0.6697
N ×4 at 0.4545 0.4615 0.0091
O ×4 at 0.0878 0.7256 0.8839
O ×4 at 0.8814 0.5960 0.9529
O ×4 at 0.8641 0.9083 0.9674
O ×4 at 0.7363 0.7578 0.5426
O ×4 at 0.7405 0.7526 0.8358
O ×4 at 0.5204 0.8683 0.9149
O ×4 at 0.8669 0.6007 0.7418
O ×4 at 0.6891 0.9507 0.5899
O ×4 at 0.9920 0.8676 0.6706
Volume 269.3 Å³ per formula unit, formation energy -679 kcal/mol

### Cd2Ta2O7
Space group Fd-3m (No. 227), 88 atoms in the conventional cell, origin choice 2
Cell: a = 10.345 Å
Ta ×16 at 0.5000 0.0000 0.0000
Cd ×16 at 0.5000 0.0000 0.5000
O ×48 at 0.6250 0.1250 0.9314
O ×8 at 0.6250 0.1250 0.6250
Volume 138.4 Å³ per formula unit, formation energy -637 kcal/mol
Same arrangement of atoms: Dy2Hf2O7, Dy2Zr2O7, Hg2Nb2O7, Y2Zr2O7

### XeSb2F15
Space group Cc (No. 9), 72 atoms in the conventional cell
Cell: a = 13.502 Å, b = 8.406 Å, c = 10.156 Å, β = 108.79 °
Sb ×4 at 0.6982 0.0615 0.3791
Sb ×4 at 0.2994 0.0592 0.1301
Xe ×4 at 0.4827 0.5847 0.2346
F ×4 at 0.5242 0.4253 0.3715
F ×4 at 0.4774 0.4228 0.1049
F ×4 at 0.8301 0.0834 0.3559
F ×4 at 0.1733 0.0610 0.1701
F ×4 at 0.7676 0.9401 0.5373
F ×4 at 0.2320 0.9449 0.9694
F ×4 at 0.5763 0.0587 0.4244
F ×4 at 0.4158 0.0829 0.0732
F ×4 at 0.6462 0.2152 0.2440
F ×4 at 0.3544 0.2057 0.2715
F ×4 at 0.5344 0.7331 0.3788
F ×4 at 0.4830 0.7360 0.0983
F ×4 at 0.7412 0.2462 0.5120
F ×4 at 0.6639 0.8897 0.2592
F ×4 at 0.3501 0.8781 0.2357
Volume 272.8 Å³ per formula unit, formation energy -708 kcal/mol